## Crystal structures (computed, from a machine-learned potential, ±1.5 kcal/mol per atom)

### Ac2IrAg
Space group Fm-3m (No. 225), 16 atoms in the conventional cell
Cell: a = 7.540 Å
Ac ×8 at 0.2500 0.7500 0.7500; neighbours 4 Ag at 3.26 Å, 4 Ir at 3.26 Å, 18 Ac at 3.77–5.33 Å
Ag ×4 at 0.0000 0.0000 0.0000; neighbours 8 Ac at 3.26 Å
Ir ×4 at 0.5000 0.5000 0.5000; neighbours 8 Ac at 3.26 Å
Volume 107.2 Å³ per formula unit, formation energy -29 kcal/mol

### AcAg2Pb
Space group Fm-3m (No. 225), 16 atoms in the conventional cell
Cell: a = 7.363 Å
Ac ×4 at 0.0000 0.0000 0.0000; neighbours 8 Ag at 3.19 Å, 6 Pb at 3.68 Å, 12 Ac at 5.21 Å
Ag ×8 at 0.2500 0.2500 0.2500; neighbours 4 Pb at 3.19 Å, 4 Ac at 3.19 Å
Pb ×4 at 0.5000 0.0000 0.0000; neighbours 8 Ag at 3.19 Å, 6 Ac at 3.68 Å
Volume 99.8 Å³ per formula unit, formation energy -28 kcal/mol

### Ac2AgPb
Space group Fm-3m (No. 225), 16 atoms in the conventional cell
Cell: a = 8.012 Å
Ac ×8 at 0.2500 0.7500 0.7500; neighbours 4 Pb at 3.47 Å, 4 Ag at 3.47 Å, 6 Ac at 4.01 Å
Ag ×4 at 0.5000 0.5000 0.0000; neighbours 8 Ac at 3.47 Å
Pb ×4 at 0.0000 0.5000 0.0000; neighbours 8 Ac at 3.47 Å
Volume 128.6 Å³ per formula unit, formation energy -42 kcal/mol

### AcAgTe2
Space group Fm-3m (No. 225), 16 atoms in the conventional cell
Cell: a = 7.767 Å
Ac ×4 at 0.0000 0.0000 0.0000; neighbours 8 Te at 3.36 Å, 6 Ag at 3.88 Å
Ag ×4 at 0.5000 0.5000 0.5000; neighbours 8 Te at 3.36 Å, 6 Ac at 3.88 Å
Te ×8 at 0.7500 0.2500 0.7500; neighbours 4 Ac at 3.36 Å, 4 Ag at 3.36 Å
Volume 117.1 Å³ per formula unit, formation energy -91 kcal/mol